## Crystal structures (computed, from a machine-learned potential, ±0.05 eV/atom)

### TaNO
Space group C2/m (No. 12), 24 atoms in the conventional cell
Cell: a = 13.013 Å, b = 3.854 Å, c = 6.708 Å, β = 107.65 °
Ta ×4 at 0.8973 0.5000 0.2929
Ta ×4 at 0.6892 0.0000 0.3042
N ×4 at 0.7415 0.5000 0.3533
N ×4 at 0.5543 0.0000 0.3636
O ×4 at 0.8597 0.5000 0.9941
O ×4 at 0.6365 0.5000 0.7114
Volume 40.1 Å³ per formula unit, formation energy -1.991 eV/atom

### CaMnH6As2O10
Space group P-1 (No. 2), 40 atoms in the conventional cell
Cell: a = 6.947 Å, b = 7.614 Å, c = 8.409 Å, α = 83.88 °, β = 82.16 °, γ = 81.14 °
Ca ×2 at 0.8684 0.1045 0.8297
Mn ×2 at 0.6642 0.8475 0.5767
As ×2 at 0.3639 0.1319 0.8170
As ×2 at 0.1661 0.7715 0.5773
H ×2 at 0.5774 0.7856 0.9500
H ×2 at 0.7751 0.4801 0.9008
H ×2 at 0.1545 0.6099 0.9411
H ×2 at 0.5011 0.5760 0.7330
H ×2 at 0.7090 0.4859 0.6601
H ×2 at 0.2407 0.4721 0.6821
O ×2 at 0.8560 0.3762 0.9447
O ×2 at 0.4139 0.2807 0.9443
O ×2 at 0.5757 0.9912 0.7939
O ×2 at 0.1795 0.0296 0.9093
O ×2 at 0.9459 0.8707 0.6525
O ×2 at 0.6387 0.5928 0.7123
O ×2 at 0.2342 0.5951 0.7166
O ×2 at 0.8386 0.3040 0.5998
O ×2 at 0.3066 0.2624 0.6530
O ×2 at 0.3395 0.9028 0.5723
Volume 216.8 Å³ per formula unit, formation energy -1.672 eV/atom

### N2S3O2
Space group C2/c (No. 15), 28 atoms in the conventional cell
Cell: a = 16.194 Å, b = 4.505 Å, c = 6.571 Å, β = 98.43 °
S ×8 at 0.8467 0.7758 0.8735
S ×4 at 0.5000 0.1200 0.7500
N ×8 at 0.5692 0.6377 0.1906
O ×8 at 0.8280 0.5412 0.3835
Volume 118.5 Å³ per formula unit, formation energy -0.097 eV/atom

### LiBaCu2YO5
Space group Cm (No. 8), 20 atoms in the conventional cell
Cell: a = 17.445 Å, b = 4.155 Å, c = 4.156 Å, β = 103.57 °
Ba ×2 at 0.5506 0.5000 0.0848
Li ×2 at 0.3006 0.5000 0.3352
Y ×2 at 0.3006 0.0000 0.8360
Cu ×2 at 0.4421 0.0000 0.4758
Cu ×2 at 0.1590 0.5000 0.6939
O ×2 at 0.3312 0.0000 0.3663
O ×2 at 0.4381 0.0000 0.9715
O ×2 at 0.1630 0.0000 0.6980
O ×2 at 0.2699 0.5000 0.8083
O ×2 at 0.5506 0.0000 0.5801
Volume 146.4 Å³ per formula unit, formation energy -2.145 eV/atom

### Cs2AgLuCl6
Space group Fm-3m (No. 225), 40 atoms in the conventional cell
Cell: a = 10.535 Å
Cs ×8 at 0.2500 0.2500 0.2500
Lu ×4 at 0.5000 0.0000 0.0000
Ag ×4 at 0.0000 0.0000 0.0000
Cl ×24 at 0.2432 0.5000 0.0000
Volume 292.3 Å³ per formula unit, formation energy -2.182 eV/atom

### LaTb3
Space group I4/mmm (No. 139), 8 atoms in the conventional cell
Cell: a = 5.078 Å, c = 10.088 Å
La ×2 at 0.0000 0.0000 0.0000
Tb ×4 at 0.0000 0.5000 0.2500
Tb ×2 at 0.0000 0.0000 0.5000
Volume 130.1 Å³ per formula unit, formation energy 0.046 eV/atom